Reaction energies between solids at 0 K (calculated, machine-learned potential)

3 K2Te + La2Se3 ⟶ 3 K2Se + La2Te3   1.52 ± 0.4 eV
2 Lu2O3 + 3 ZrI4 ⟶ 4 LuI3 + 3 ZrO2   -2.08 ± 0.4 eV